Polymorphs of BaSrInWO6 (calculated, machine-learned potential, ±6 kJ/mol)

A) P-1, 135.4 Å³ per formula unit, energy above the lowest 0.0 kJ/mol; a = 5.753 Å, b = 5.760 Å, c = 8.175 Å, α = 89.9 °, β = 89.6 °, γ = 89.4 °
   Ba: 12 O at 2.70–3.28 Å
   Sr: 12 O at 2.58–3.16 Å
   In: 6 O at 2.10–2.19 Å
   W: 6 O at 1.91–2.01 Å
   O: 1 W at 1.91–2.01 Å, 1 In at 2.10–2.19 Å, 2 Ba at 2.70–3.28 Å, 2 Sr at 2.58–3.16 Å

B) P1, 135.5 Å³ per formula unit, energy above the lowest 1.4 kJ/mol; a = 5.757 Å, b = 5.759 Å, c = 5.761 Å, α = 90.3 °, β = 119.8 °, γ = 119.8 °
   Ba: 12 O at 2.71–3.07 Å
   Sr: 12 O at 2.60–3.17 Å
   In: 6 O at 2.13–2.15 Å
   W: 6 O at 1.91–2.01 Å
   O: 1 W at 1.91–2.01 Å, 1 In at 2.13–2.15 Å, 2 Ba at 2.71–3.07 Å, 2 Sr at 2.60–3.17 Å


Polymorphs of BaSrLaBiO6 (±1.5 kcal/mol)

A) P222, 163.0 Å³ per formula unit, energy above the lowest 3.3 kcal/mol; a = 8.635 Å, b = 8.687 Å, c = 8.694 Å
   Ba: 12 O at 2.70–3.64 Å
   Sr: 8 O at 2.51–3.29 Å
   La: 6 O at 2.34–2.39 Å
   Bi: 6 O at 2.08–2.10 Å
   O: 1 Bi at 2.08–2.10 Å, 1 La at 2.34–2.39 Å, 0 to 2 Sr at 2.51–3.29 Å, 1 to 3 Ba at 2.70–3.64 Å
B) P2/c, 161.7 Å³ per formula unit, energy above the lowest 3.9 kcal/mol; a = 8.618 Å, b = 8.631 Å, c = 12.232 Å, β = 134.7 °
   Ba: 10 O at 2.65–3.25 Å
   Sr: 6 O at 2.39–2.49 Å
   La: 6 to 8 O at 2.37–3.24 Å
   Bi: 6 O at 2.06–2.15 Å
   O: 1 Bi at 2.06–2.15 Å, 1 Sr at 2.39–2.49 Å, 1 to 2 Ba at 2.65–3.25 Å, 1 to 2 La at 2.37–3.24 Å
C) F-43m, 162.1 Å³ per formula unit, energy above the lowest 62.0 kcal/mol; a = 8.655 Å
   Ba: 12 O at 3.06 Å
   Sr: 6 O at 2.29 Å
   La: 12 O at 3.06 Å
   Bi: 6 O at 2.04 Å
   O: 1 Bi at 2.04 Å, 1 Sr at 2.29 Å, 2 La at 3.06 Å, 2 Ba at 3.06 Å
D) F-43m, 167.1 Å³ per formula unit, energy above the lowest 19.2 kcal/mol; a = 8.744 Å
   Ba: 12 O at 3.09 Å
   Sr: 12 O at 3.09 Å
   La: 6 O at 2.31 Å
   Bi: 6 O at 2.06 Å
   O: 1 Bi at 2.06 Å, 1 La at 2.31 Å, 2 Ba at 3.09 Å, 2 Sr at 3.09 Å
E) P-1, 162.0 Å³ per formula unit, energy above the lowest 0.0 kcal/mol; a = 6.082 Å, b = 6.159 Å, c = 8.648 Å, α = 89.7 °, β = 89.5 °, γ = 89.8 °
   Ba: 10 O at 2.66–3.49 Å
   Sr: 8 O at 2.54–3.19 Å
   La: 6 O at 2.35–2.39 Å
   Bi: 6 O at 2.09–2.11 Å
   O: 1 Bi at 2.09–2.11 Å, 1 La at 2.35–2.39 Å, 1 to 2 Ba at 2.66–3.49 Å, 1 to 2 Sr at 2.54–3.19 Å
F) Pc, 160.5 Å³ per formula unit, energy above the lowest 1.9 kcal/mol; a = 6.008 Å, b = 6.226 Å, c = 10.455 Å, β = 124.8 °
   Ba: 9 O at 2.60–3.53 Å
   Sr: 6 O at 2.40–2.47 Å
   La: 8 O at 2.40–3.25 Å
   Bi: 6 O at 2.08–2.12 Å
   O: 1 Bi at 2.08–2.12 Å, 1 to 2 La at 2.40–3.25 Å, 1 Sr at 2.40–2.47 Å, 1 to 2 Ba at 2.60–3.53 Å
G) I-4, 159.5 Å³ per formula unit, energy above the lowest 16.5 kcal/mol; a = 6.036 Å, c = 8.756 Å
   Ba: 12 O at 2.82–3.44 Å
   Sr: 6 O at 2.32–2.42 Å
   La: 8 O at 2.45–3.02 Å
   Bi: 6 O at 2.06–2.09 Å
   O: 1 Bi at 2.06–2.09 Å, 1 Sr at 2.32–2.42 Å, 2 Ba at 2.82–3.44 Å, 1 to 2 La at 2.45–3.02 Å


Polymorphs of BaSrLaNbO6

1) F-43m, 159.8 Å³ per formula unit, energy above the lowest 15.3 kcal/mol; a = 8.615 Å
   Ba: 12 O at 3.05 Å
   Sr: 12 O at 3.05 Å
   La: 6 O at 2.33 Å
   Nb: 6 O at 1.98 Å
   O: 1 Nb at 1.98 Å, 1 La at 2.33 Å, 2 Ba at 3.05 Å, 2 Sr at 3.05 Å

2) P222, 155.3 Å³ per formula unit, energy above the lowest 0.0 kcal/mol; a = 8.490 Å, b = 8.550 Å, c = 8.559 Å
   Ba: 12 O at 2.68–3.56 Å
   Sr: 8 to 12 O at 2.49–3.36 Å
   La: 6 O at 2.35–2.40 Å
   Nb: 6 O at 1.98–2.02 Å
   O: 1 Nb at 1.98–2.02 Å, 1 La at 2.35–2.40 Å, 1 to 3 Ba at 2.68–3.56 Å, 1 to 2 Sr at 2.49–3.36 Å